Polymorphs of Mg14GaSn (computed, ±7 meV/atom)

A) Amm2, 355.3 Å³ per formula unit, energy above the lowest 8 meV/atom; a = 10.183 Å, b = 6.433 Å, c = 10.848 Å
   Mg: 8 to 12 Mg at 3.09–3.27 Å, 0 to 2 Ga at 3.08–3.20 Å, 0 to 2 Sn at 3.10–3.18 Å
   Ga: 10 Mg at 3.08–3.20 Å, 2 Sn at 3.22 Å
   Sn: 10 Mg at 3.10–3.18 Å, 2 Ga at 3.22 Å
B) P-6m2, 352.8 Å³ per formula unit, energy above the lowest 0 meV/atom; a = 6.299 Å, c = 10.268 Å
   Mg: 10 to 12 Mg at 3.12–3.18 Å, 0 to 2 Sn at 3.15–3.18 Å, 0 to 2 Ga at 3.11–3.15 Å
   Ga: 12 Mg at 3.11–3.15 Å
   Sn: 12 Mg at 3.15–3.18 Å


Polymorphs of Mg14HfCO16

1) Cm, 315.8 Å³ per formula unit, energy above the lowest 0 meV/atom; a = 12.291 Å, b = 12.301 Å, c = 4.177 Å, β = 90.5 °
   Hf: 6 O at 2.07–2.09 Å
   Mg: 5 to 6 O at 1.90–2.40 Å
   C: 1 O at 1.32 Å
   O: 3 to 6 Mg at 1.90–2.40 Å, 0 to 2 Hf at 2.07–2.09 Å, 0 to 1 C at 1.32 Å

2) Pm, 316.0 Å³ per formula unit, energy above the lowest 1 meV/atom; a = 4.163 Å, b = 8.668 Å, c = 8.757 Å, β = 90.5 °
   Hf: 6 O at 2.00–2.12 Å
   Mg: 5 to 6 O at 1.92–2.35 Å
   C: 1 O at 1.34 Å
   O: 3 to 6 Mg at 1.92–2.35 Å, 0 to 2 Hf at 2.00–2.12 Å, 0 to 1 C at 1.34 Å


Polymorphs of Mg14HfCo

1) P-6m2, 340.5 Å³ per formula unit, relative energy 19 meV/atom; a = 6.292 Å, c = 9.930 Å
   Hf: 12 Mg at 3.10–3.15 Å
   Mg: 10 to 12 Mg at 3.00–3.29 Å, 0 to 2 Co at 2.95–3.15 Å, 0 to 2 Hf at 3.10–3.15 Å
   Co: 12 Mg at 2.95–3.15 Å

2) Amm2, 339.3 Å³ per formula unit, relative energy 0 meV/atom; a = 10.032 Å, b = 6.097 Å, c = 11.095 Å
   Hf: 10 Mg at 3.04–3.19 Å, 2 Co at 3.05 Å
   Mg: 8 to 12 Mg at 2.91–3.36 Å, 0 to 2 Co at 2.82–3.37 Å, 0 to 2 Hf at 3.04–3.19 Å
   Co: 10 Mg at 2.82–3.37 Å, 2 Hf at 3.05 Å